Relaxed crystal structure (calculated, machine-learned potential, ±0.03 eV/atom)

Cs2B4GeO9
Space group C2 (No. 5), 32 atoms in the conventional cell
Cell: a = 9.268 Å, b = 10.116 Å, c = 6.663 Å, β = 133.80 °
Cs ×2 at 0.0000 0.2588 0.5000; neighbours 14 O at 3.08–4.01 Å
Cs ×2 at 0.0000 0.4820 0.0000; neighbours 9 O at 3.01–3.27 Å
Ge ×2 at 0.5000 0.2435 0.5000; neighbours 4 O at 1.73–1.75 Å
B ×4 at 0.5855 0.4461 0.3061; neighbours 3 O at 1.36–1.38 Å
B ×4 at 0.8332 0.0851 0.9002; neighbours 4 O at 1.44–1.51 Å
O ×4 at 0.7331 0.4999 0.3334; neighbours 2 B at 1.36–1.49 Å, 3 Cs at 3.08–4.01 Å
O ×4 at 0.3950 0.4924 0.1266; neighbours 2 B at 1.36–1.51 Å, 3 Cs at 3.14–3.91 Å
O ×4 at 0.6469 0.3405 0.4814; neighbours 1 B at 1.38 Å, 1 Ge at 1.75 Å, 2 Cs at 3.01–3.29 Å
O ×4 at 0.6635 0.1599 0.8134; neighbours 1 B at 1.46 Å, 1 Ge at 1.73 Å, 2 Cs at 3.11–3.45 Å
O ×2 at 0.0000 0.1660 0.0000; neighbours 2 B at 1.44 Å, 3 Cs at 3.20–3.46 Å
Volume 225.4 Å³ per formula unit, formation energy -2.575 eV/atom